# Relaxed crystal structures (computed, ±5 kJ/mol per atom)

SmGa3
Space group P6_3/mmc (No. 194), 8 atoms in the conventional cell
Cell: a = 6.324 Å, c = 4.489 Å
Sm ×2 at 0.3333 0.6667 0.7500; neighbours 12 Ga at 3.04–3.17 Å, 8 Sm at 4.29–4.49 Å
Ga ×6 at 0.1464 0.2927 0.2500; neighbours 6 Ga at 2.76–2.78 Å, 4 Sm at 3.04–3.17 Å
Volume 77.8 Å³ per formula unit, formation energy -255 kJ/mol

Sm3Ga2Sn3
Space group Cmcm (No. 63), 32 atoms in the conventional cell
Cell: a = 9.836 Å, b = 7.888 Å, c = 10.000 Å
Sm ×4 at 0.5000 0.3638 0.2500; neighbours 4 Ga at 2.95–3.26 Å, 5 Sn at 3.06–3.37 Å, 8 Sm at 4.00–4.29 Å
Sm ×8 at 0.7981 0.5000 0.5000; neighbours 6 Sn at 3.14–3.40 Å, 4 Ga at 3.23–3.29 Å, 7 Sm at 3.97–4.29 Å
Ga ×8 at 0.5000 0.6821 0.4573; neighbours 3 Sn at 2.88–3.11 Å, 6 Sm at 2.95–3.29 Å, 1 Ga at 3.00 Å
Sn ×8 at 0.2977 0.7085 0.2500; neighbours 2 Ga at 2.88 Å, 2 Sn at 2.90–3.46 Å, 6 Sm at 3.14–3.40 Å
Sn ×4 at 0.5000 0.9753 0.2500; neighbours 4 Sn at 2.90–3.46 Å, 5 Sm at 3.06–3.20 Å, 2 Ga at 3.11 Å
Volume 194.0 Å³ per formula unit, formation energy -627 kJ/mol

Sm2ZnGa
Space group Fm-3m (No. 225), 16 atoms in the conventional cell
Cell: a = 7.195 Å
Sm ×8 at 0.7500 0.2500 0.2500; neighbours 4 Ga at 3.12 Å, 4 Zn at 3.12 Å, 6 Sm at 3.60 Å
Zn ×4 at 0.5000 0.5000 0.5000; neighbours 8 Sm at 3.12 Å
Ga ×4 at 0.5000 0.0000 0.5000; neighbours 8 Sm at 3.12 Å
Volume 93.1 Å³ per formula unit, formation energy -205 kJ/mol

SmZn2Ga2
Space group I4/mmm (No. 139), 10 atoms in the conventional cell
Cell: a = 4.141 Å, c = 10.680 Å
Sm ×2 at 0.5000 0.5000 0.5000; neighbours 8 Ga at 3.17 Å, 8 Zn at 3.38 Å, 4 Sm at 4.14 Å
Zn ×4 at 0.5000 0.0000 0.7500; neighbours 4 Ga at 2.53 Å, 4 Zn at 2.93 Å, 4 Sm at 3.38 Å
Ga ×4 at 0.0000 0.0000 0.6139; neighbours 1 Ga at 2.43 Å, 4 Zn at 2.53 Å, 4 Sm at 3.17 Å
Volume 91.6 Å³ per formula unit, formation energy -270 kJ/mol

Ga3Sn
Space group I4/mmm (No. 139), 8 atoms in the conventional cell
Cell: a = 4.487 Å, c = 8.115 Å
Ga ×4 at 0.0000 0.5000 0.2500; neighbours 4 Sn at 3.02 Å, 4 Ga at 3.02 Å
Ga ×2 at 0.5000 0.5000 0.0000; neighbours 8 Ga at 3.02 Å, 4 Sn at 3.17 Å
Sn ×2 at 0.0000 0.0000 0.0000; neighbours 12 Ga at 3.02–3.17 Å
Volume 81.7 Å³ per formula unit, formation energy 26 kJ/mol

GaSn3
Space group Fm-3m (No. 225), 16 atoms in the conventional cell
Cell: a = 7.307 Å
Ga ×4 at 0.0000 0.5000 0.5000; neighbours 8 Sn at 3.16 Å
Sn ×8 at 0.7500 0.7500 0.2500; neighbours 4 Sn at 3.16 Å, 4 Ga at 3.16 Å
Sn ×4 at 0.0000 0.5000 0.0000; neighbours 8 Sn at 3.16 Å
Volume 97.5 Å³ per formula unit, formation energy 38 kJ/mol

GaSn3
Space group P6_3/mmc (No. 194), 8 atoms in the conventional cell
Cell: a = 6.489 Å, c = 5.350 Å
Ga ×2 at 0.6667 0.3333 0.2500; neighbours 12 Sn at 3.24 Å
Sn ×6 at 0.3371 0.1686 0.7500; neighbours 8 Sn at 3.21–3.28 Å, 4 Ga at 3.24 Å
Volume 97.6 Å³ per formula unit, formation energy 33 kJ/mol

SrGaSn
Space group P6_3/mmc (No. 194), 12 atoms in the conventional cell
Cell: a = 4.538 Å, c = 18.549 Å
Sr ×2 at 0.0000 0.0000 0.0000; neighbours 6 Sn at 3.40 Å, 8 Sr at 4.54–4.64 Å
Sr ×2 at 0.0000 0.0000 0.2500; neighbours 6 Ga at 3.09 Å, 6 Sn at 3.61 Å, 8 Sr at 4.54–4.64 Å
Ga ×4 at 0.6667 0.3333 0.8383; neighbours 3 Sn at 2.75 Å, 3 Sr at 3.09 Å
Sn ×4 at 0.3333 0.6667 0.6164; neighbours 3 Ga at 2.75 Å, 6 Sr at 3.40–3.61 Å
Volume 82.7 Å³ per formula unit, formation energy -181 kJ/mol


# Relaxed crystal structure

V9Ga2Sn
Space group Pmmm (No. 47), 24 atoms in the conventional cell
Cell: a = 4.851 Å, b = 4.860 Å, c = 14.532 Å
V ×2; neighbours 10 V at 2.35–2.99 Å, 2 Ga at 2.68 Å, 2 Sn at 2.74 Å
V ×2; neighbours 10 V at 2.38–2.97 Å, 2 Ga at 2.70 Å, 2 Sn at 2.74 Å
V ×2; neighbours 10 V at 2.35–2.97 Å, 4 Ga at 2.69–2.72 Å
V ×2; neighbours 10 V at 2.35–2.97 Å, 4 Ga at 2.70 Å
V ×4; neighbours 10 V at 2.32–3.04 Å, 2 Ga at 2.69 Å, 2 Sn at 2.74 Å
V ×4; neighbours 10 V at 2.37–3.04 Å, 3 Ga at 2.64–2.70 Å, 1 Sn at 2.76 Å
V ×2; neighbours 10 V at 2.38–2.99 Å, 2 Ga at 2.70 Å, 2 Sn at 2.76 Å
Ga ×2; neighbours 12 V at 2.68–2.72 Å
Ga ×1; neighbours 12 V at 2.70 Å
Ga ×1; neighbours 12 V at 2.64–2.70 Å
Sn ×2; neighbours 12 V at 2.74–2.76 Å
Volume 171.3 Å³ per formula unit, formation energy −218 kJ/mol